## Median bond lengths in relaxed crystals (computed)

| bond | neighbours | average length, median (Å) | average length, middle 80% (Å) | crystals | example |
| --- | --- | --- | --- | --- | --- |
| La(III)–Br | 6 | 2.93 | 2.89–2.94 | 5 | Cs3LaBr6 |
| La(III)–Br | 7 | 3.01 | 3.00–3.03 | 10 | BaLa2Br8 |
| La(III)–Br | 8 | 3.07 | 3.04–3.10 | 9 | Ba3LaBr9 |
| La(III)–Br | 9 | 3.10 | 3.09–3.11 | 4 | Ca9La5Br33 |

* * *

## Li2BrO polymorphs (±3 kJ/mol)

a) P4/mmm, 60.8 Å³ per formula unit, energy above the lowest 0.0 kJ/mol; a = 3.989 Å, c = 3.820 Å
   Li (0.500, 0.000, 0.500): 2 O at 1.99 Å, 4 Br at 2.76 Å
   Br (0.500, 0.500, 0.000): 8 Li at 2.76 Å
   O (0.000, 0.000, 0.500): 4 Li at 1.99 Å
b) P-1, 52.5 Å³ per formula unit, energy above the lowest 21.9 kJ/mol; a = 3.420 Å, b = 3.432 Å, c = 5.156 Å, α = 89.2 °, β = 89.7 °, γ = 60.2 °
   Li (0.667, 0.667, 0.157): 3 O at 2.13–2.15 Å, 3 Br at 2.64–2.67 Å
   Br (0.000, 0.000, 0.500): 6 Li at 2.64–2.67 Å
   O (0.000, 0.000, 0.000): 6 Li at 2.13–2.15 Å

* * *

## Relaxed crystal structures (±0.03 eV/atom)

Li6NBr3
Space group C2/m (No. 12), 20 atoms in the conventional cell
Cell: a = 8.265 Å, b = 7.884 Å, c = 6.694 Å, β = 123.82 °
Li ×4; neighbours 1 N at 1.91 Å, 3 Br at 2.53–2.72 Å
Li ×8; neighbours 1 N at 1.91 Å, 3 Br at 2.54–2.86 Å
Br ×4; neighbours 6 Li at 2.54–2.74 Å
Br ×2; neighbours 6 Li at 2.53–2.86 Å
N ×2; neighbours 6 Li at 1.91 Å
Volume 181.2 Å³ per formula unit, formation energy −1.235 eV/atom

---

Li6NBr3
Space group I4/m (No. 87), 20 atoms in the conventional cell
Cell: a = 6.256 Å, c = 8.835 Å
Li ×8; neighbours 1 N at 1.91 Å, 3 Br at 2.71–2.73 Å
Li ×4; neighbours 1 N at 1.89 Å, 5 Br at 2.53–3.14 Å
Br ×4; neighbours 8 Li at 2.71–3.14 Å
Br ×2; neighbours 6 Li at 2.53–2.73 Å
N ×2; neighbours 6 Li at 1.89–1.91 Å
Volume 172.9 Å³ per formula unit, formation energy −1.231 eV/atom

---

Li5NBr2
Space group Immm (No. 71), 16 atoms in the conventional cell
Cell: a = 3.870 Å, b = 5.975 Å, c = 11.670 Å
Li ×8; neighbours 1 N at 1.91 Å, 3 Br at 2.65–2.73 Å
Li ×2; neighbours 2 N at 1.94 Å
Br ×4; neighbours 6 Li at 2.65–2.73 Å
N ×2; neighbours 6 Li at 1.91–1.94 Å
Volume 134.9 Å³ per formula unit, formation energy −1.130 eV/atom

---

LiNBr
Space group P2_1/c (No. 14), 12 atoms in the conventional cell
Cell: a = 6.617 Å, b = 7.070 Å, c = 7.984 Å, β = 120.54 °
Li ×4; neighbours 3 Br at 2.41–2.46 Å
Br ×4; neighbours 3 Li at 2.41–2.46 Å
N ×4
Volume 80.4 Å³ per formula unit, formation energy 0.541 eV/atom

---

Na2LiTlBr6
Space group Fm-3m (No. 225), 40 atoms in the conventional cell
Cell: a = 10.625 Å
Na ×8
Li ×4; neighbours 6 Br at 2.63 Å
Tl ×4; neighbours 6 Br at 2.68 Å
Br ×24; neighbours 1 Li at 2.63 Å, 1 Tl at 2.68 Å
Volume 299.9 Å³ per formula unit, formation energy −1.134 eV/atom

---

Rb2LiNdBr6
Space group Fm-3m (No. 225), 40 atoms in the conventional cell
Cell: a = 10.968 Å
Rb ×8; neighbours 12 Br at 3.88 Å
Li ×4; neighbours 6 Br at 2.66 Å
Nd ×4; neighbours 6 Br at 2.83 Å
Br ×24; neighbours 1 Li at 2.66 Å, 1 Nd at 2.83 Å, 4 Rb at 3.88 Å
Volume 329.9 Å³ per formula unit, formation energy −2.034 eV/atom

* * *

## Solid-state reactions, energies at 0 K

4 LiBr + HfS2 ⟶ 2 Li2S + HfBr4   3.02 ± 0.3 eV
3 CaTe + 2 GaBr3 ⟶ 3 CaBr2 + Ga2Te3   −3.83 ± 0.4 eV
6 LiCl + Lu2Se3 ⟶ 3 Li2Se + 2 LuCl3   3.26 ± 0.5 eV
Sc2Se3 + 2 NdCl3 ⟶ 2 ScCl3 + Nd2Se3   0.62 ± 0.4 eV
ScCl3 + LaBr3 ⟶ ScBr3 + LaCl3   0.51 ± 0.06 eV
Li2S + BaF2 ⟶ 2 LiF + BaS   −0.54 ± 0.14 eV